## Crystal structures (computed, ±1.2 kcal/mol per atom)

Mg14TiNi
Space group Pm (No. 6), 16 atoms in the conventional cell
Cell: a = 6.211 Å, b = 9.917 Å, c = 6.237 Å, β = 118.46 °
Mg ×1 at 0.8299 0.5000 0.1619; neighbours 12 Mg at 3.08–3.22 Å
Mg ×1 at 0.8295 0.5000 0.6627; neighbours 12 Mg at 3.06–3.26 Å
Mg ×1 at 0.3467 0.0000 0.6630; neighbours 8 Mg at 2.90–3.21 Å, 2 Ti at 2.97–3.25 Å, 1 Ni at 3.07 Å
Mg ×1 at 0.3380 0.5000 0.6653; neighbours 12 Mg at 3.06–3.33 Å
Mg ×1 at 0.3346 0.0000 0.1422; neighbours 1 Ni at 2.91 Å, 8 Mg at 2.99–3.21 Å, 2 Ti at 3.19 Å
Mg ×1 at 0.3288 0.5000 0.1679; neighbours 12 Mg at 3.08–3.25 Å
Mg ×2 at 0.6849 0.2243 0.8505; neighbours 10 Mg at 2.90–3.37 Å, 1 Ni at 3.01 Å, 1 Ti at 3.06 Å
Mg ×2 at 0.6613 0.2404 0.3341; neighbours 1 Ni at 2.85 Å, 1 Ti at 2.89 Å, 10 Mg at 2.99–3.20 Å
Mg ×2 at 0.1467 0.2306 0.3319; neighbours 1 Ni at 2.86 Å, 11 Mg at 2.93–3.37 Å
Mg ×2 at 0.1607 0.2496 0.8306; neighbours 11 Mg at 3.01–3.21 Å, 1 Ti at 3.02 Å
Ti ×1 at 0.8509 0.0000 0.6250; neighbours 1 Ni at 2.49 Å, 10 Mg at 2.89–3.25 Å
Ni ×1 at 0.8342 0.0000 0.2180; neighbours 1 Ti at 2.49 Å, 8 Mg at 2.85–3.07 Å
Volume 337.7 Å³ per formula unit, formation energy 19 kcal/mol

Mg6TiNi
Space group P2/m (No. 10), 16 atoms in the conventional cell
Cell: a = 5.885 Å, b = 4.610 Å, c = 11.516 Å, β = 93.23 °
Mg ×1 at 0.0000 0.0000 0.0000; neighbours 2 Ni at 2.74 Å, 10 Mg at 2.93–3.35 Å, 2 Ti at 3.52 Å
Mg ×1 at 0.5000 0.0000 0.0000; neighbours 10 Mg at 2.94–3.22 Å, 2 Ti at 3.08 Å
Mg ×2 at 0.4877 0.5000 0.6242; neighbours 8 Mg at 2.82–3.20 Å, 2 Ti at 2.93 Å
Mg ×2 at 0.0027 0.5000 0.6450; neighbours 2 Ni at 2.80 Å, 9 Mg at 2.85–3.44 Å, 2 Ti at 3.10 Å
Mg ×2 at 0.6873 0.5000 0.8529; neighbours 2 Ni at 2.80 Å, 9 Mg at 2.82–3.35 Å, 2 Ti at 3.40 Å
Mg ×2 at 0.1843 0.5000 0.8797; neighbours 8 Mg at 2.85–3.22 Å, 2 Ti at 2.89 Å, 2 Ni at 3.14 Å
Mg ×2 at 0.2489 0.0000 0.4688; neighbours 1 Ni at 2.77 Å, 10 Mg at 3.00–3.44 Å, 2 Ti at 3.19–3.70 Å
Ti ×2 at 0.3058 0.0000 0.7458; neighbours 2 Ni at 2.49–3.42 Å, 12 Mg at 2.89–3.70 Å
Ni ×2 at 0.8873 0.0000 0.7658; neighbours 2 Ti at 2.49–3.42 Å, 8 Mg at 2.74–3.14 Å
Volume 156.0 Å³ per formula unit, formation energy 18 kcal/mol

MgTm2Ni2
Space group P4/mbm (No. 127), 10 atoms in the conventional cell
Cell: a = 7.320 Å, c = 3.609 Å
Tm ×4 at 0.1697 0.6697 0.5000; neighbours 6 Ni at 2.80–2.83 Å, 4 Mg at 3.26 Å, 7 Tm at 3.51–3.84 Å
Mg ×2 at 0.5000 0.5000 0.0000; neighbours 4 Ni at 2.90 Å, 8 Tm at 3.26 Å
Ni ×4 at 0.6238 0.1238 0.0000; neighbours 1 Ni at 2.56 Å, 6 Tm at 2.80–2.83 Å, 2 Mg at 2.90 Å
Volume 96.7 Å³ per formula unit, formation energy -43 kcal/mol
Same arrangement of atoms: Yb2Pd2In, Tb2Ni2Sn, Pr2Rh2Cd, Tb2Pd2Cd